## Crystal structures (computed, ±0.03 eV per atom)

### PrV2O2
Space group P1 (No. 1), 20 atoms in the conventional cell
Cell: a = 6.458 Å, b = 6.672 Å, c = 7.603 Å, α = 115.53 °, β = 103.26 °, γ = 99.49 °
Pr ×1 at 0.8147 0.8802 0.1806; neighbours 4 O at 2.38–2.55 Å
Pr ×1 at 0.2843 0.0908 0.0507; neighbours 5 O at 2.39–3.27 Å
Pr ×1 at 0.8782 0.3742 0.1282; neighbours 4 O at 2.29–2.72 Å
Pr ×1 at 0.8942 0.5188 0.6685; neighbours 7 O at 2.35–2.80 Å
V ×1 at 0.5127 0.0642 0.4709; neighbours 3 O at 1.98–2.10 Å, 6 V at 2.33–2.87 Å
V ×1 at 0.2230 0.8560 0.5173; neighbours 3 O at 2.04–2.10 Å, 5 V at 2.33–2.85 Å
V ×1 at 0.2830 0.6410 0.1257; neighbours 2 O at 1.93 Å, 3 V at 2.28–2.85 Å
V ×1 at 0.5715 0.9056 0.7694; neighbours 3 O at 2.06–2.18 Å, 5 V at 2.46–2.87 Å
V ×1 at 0.9001 0.0339 0.6636; neighbours 3 O at 2.01–2.05 Å, 4 V at 2.58–2.78 Å
V ×1 at 0.3374 0.4664 0.5535; neighbours 4 O at 1.94–2.04 Å, 3 V at 2.48–2.61 Å
V ×1 at 0.5508 0.6417 0.3813; neighbours 2 O at 2.03–2.09 Å, 5 V at 2.28–2.74 Å
V ×1 at 0.4087 0.3123 0.7986; neighbours 3 O at 2.02–2.19 Å, 3 V at 2.48–2.70 Å
O ×1 at 0.5370 0.3352 0.3974; neighbours 3 V at 2.00–2.10 Å, 2 Pr at 2.39 Å
O ×1 at 0.2060 0.9215 0.2685; neighbours 3 V at 1.93–2.10 Å, 2 Pr at 2.40–2.47 Å
O ×1 at 0.2510 0.7418 0.7285; neighbours 3 V at 2.01–2.06 Å, 2 Pr at 2.35–2.48 Å
O ×1 at 0.6010 0.6332 0.8242; neighbours 3 V at 2.04–2.19 Å, 2 Pr at 2.38–2.51 Å
O ×1 at 0.1360 0.3358 0.8852; neighbours 3 V at 1.94–2.03 Å, 3 Pr at 2.63–2.80 Å
O ×1 at 0.0285 0.2940 0.3844; neighbours 1 V at 1.94 Å, 4 Pr at 2.29–3.27 Å
O ×1 at 0.8845 0.7248 0.4344; neighbours 3 V at 2.01–2.05 Å, 3 Pr at 2.47–2.67 Å
O ×1 at 0.6974 0.2287 0.7689; neighbours 4 V at 1.99–2.18 Å, 2 Pr at 2.38–2.62 Å
Volume 68.6 Å³ per formula unit, formation energy -9.24 eV per formula unit

### PrV2O2
Space group P1 (No. 1), 20 atoms in the conventional cell
Cell: a = 6.386 Å, b = 7.384 Å, c = 7.551 Å, α = 102.89 °, β = 107.24 °, γ = 109.12 °
Pr ×1 at 0.8076 0.2697 0.8813; neighbours 5 O at 2.22–2.48 Å
Pr ×1 at 0.6436 0.6709 0.7571; neighbours 4 O at 2.48–2.61 Å
Pr ×1 at 0.2395 0.1081 0.8907; neighbours 6 O at 2.31–2.78 Å
Pr ×1 at 0.3115 0.1080 0.3928; neighbours 5 O at 2.28–2.55 Å
V ×1 at 0.9023 0.1734 0.5156; neighbours 3 O at 2.00–2.14 Å, 4 V at 2.19–2.87 Å
V ×1 at 0.7319 0.7781 0.3817; neighbours 2 O at 2.02–2.05 Å, 6 V at 2.41–2.84 Å
V ×1 at 0.3355 0.6944 0.0687; neighbours 2 O at 1.86–1.95 Å, 4 V at 2.50–2.82 Å
V ×1 at 0.7444 0.4532 0.3679; neighbours 2 O at 1.86–2.00 Å, 5 V at 2.41–2.87 Å
V ×1 at 0.7401 0.0697 0.1912; neighbours 4 O at 1.97–2.12 Å, 4 V at 2.19–2.84 Å
V ×1 at 0.1759 0.7438 0.5139; neighbours 1 O at 1.90 Å, 4 V at 2.35–2.83 Å
V ×1 at 0.1115 0.5273 0.6968; neighbours 2 O at 1.97–2.04 Å, 4 V at 2.35–2.66 Å
V ×1 at 0.2776 0.4923 0.2889; neighbours 1 O at 2.07 Å, 3 V at 2.50–2.74 Å
O ×1 at 0.2612 0.3385 0.6452; neighbours 2 V at 1.97–2.00 Å, 3 Pr at 2.43–2.78 Å
O ×1 at 0.4129 0.0125 0.6789; neighbours 1 V at 1.90 Å, 3 Pr at 2.31–2.39 Å
O ×1 at 0.6716 0.7768 0.1026; neighbours 3 V at 1.95–2.02 Å, 1 Pr at 2.48 Å
O ×1 at 0.0460 0.1856 0.1349; neighbours 2 V at 2.07 Å, 3 Pr at 2.41–2.57 Å
O ×1 at 0.3633 0.9608 0.1188; neighbours 2 V at 1.86–2.12 Å, 2 Pr at 2.28–2.32 Å
O ×1 at 0.8245 0.9761 0.6593; neighbours 2 V at 2.02–2.05 Å, 3 Pr at 2.41–2.55 Å
O ×1 at 0.7456 0.3740 0.6052; neighbours 3 V at 2.00–2.14 Å, 3 Pr at 2.35–2.61 Å
O ×1 at 0.6533 0.2869 0.1085; neighbours 2 V at 1.86–2.02 Å, 2 Pr at 2.22–2.37 Å
Volume 75.1 Å³ per formula unit, formation energy -8.69 eV per formula unit

### PrV2O6
Space group P2_1 (No. 4), 18 atoms in the conventional cell
Cell: a = 5.271 Å, b = 5.298 Å, c = 7.493 Å, β = 90.25 °
Pr ×2 at 0.2396 0.9984 0.7691; neighbours 12 O at 2.40–3.17 Å
V ×2 at 0.7476 0.9951 0.0122; neighbours 6 O at 1.83–2.01 Å
V ×2 at 0.7396 0.0389 0.5132; neighbours 6 O at 1.72–2.12 Å
O ×2 at 0.7456 0.0340 0.2542; neighbours 2 V at 1.83–1.94 Å, 2 Pr at 2.47–2.84 Å
O ×2 at 0.5003 0.2500 0.9855; neighbours 2 V at 1.84–1.89 Å, 2 Pr at 2.50–2.64 Å
O ×2 at 0.4498 0.1942 0.5210; neighbours 2 V at 1.74–2.10 Å, 2 Pr at 2.40–3.17 Å
O ×2 at 0.9497 0.2865 0.5135; neighbours 2 V at 1.72–2.12 Å, 2 Pr at 2.59–2.88 Å
O ×2 at 0.9998 0.2477 0.9839; neighbours 2 V at 1.87–1.90 Å, 2 Pr at 2.44–2.61 Å
O ×2 at 0.2480 0.4658 0.2553; neighbours 2 V at 1.78–2.01 Å, 2 Pr at 2.58–2.71 Å
Volume 104.6 Å³ per formula unit, formation energy -24.96 eV per formula unit

### PrVO4
Space group I4_1/amd (No. 141), 24 atoms in the conventional cell, origin choice 2
Cell: a = 7.336 Å, c = 6.437 Å
Pr ×4 at 0.0000 0.7500 0.1250; neighbours 8 O at 2.41–2.50 Å
V ×4 at 0.5000 0.7500 0.8750; neighbours 4 O at 1.71 Å
O ×16 at 0.5000 0.5705 0.7050; neighbours 1 V at 1.71 Å, 2 Pr at 2.41–2.50 Å
Volume 86.6 Å³ per formula unit, formation energy -19.04 eV per formula unit

### PrWO5
Space group Pc (No. 7), 28 atoms in the conventional cell
Cell: a = 5.404 Å, b = 12.770 Å, c = 7.054 Å, β = 117.94 °
Pr ×2 at 0.6541 0.3190 0.7798; neighbours 8 O at 2.37–2.49 Å
Pr ×2 at 0.3452 0.1811 0.2190; neighbours 8 O at 2.37–2.48 Å
W ×2 at 0.9006 0.6205 0.8421; neighbours 5 O at 1.75–2.54 Å
W ×2 at 0.0975 0.8797 0.1569; neighbours 5 O at 1.75–2.56 Å
O ×2 at 0.4694 0.6950 0.5251; neighbours 1 O at 1.52 Å, 2 Pr at 2.37 Å, 1 W at 2.54 Å
O ×2 at 0.5326 0.8045 0.4766; neighbours 1 O at 1.52 Å, 2 Pr at 2.37–2.39 Å, 1 W at 2.56 Å
O ×2 at 0.9819 0.1773 0.8375; neighbours 1 W at 1.81 Å, 2 Pr at 2.43–2.48 Å
O ×2 at 0.0208 0.3235 0.1619; neighbours 1 W at 1.82 Å, 2 Pr at 2.42–2.49 Å
O ×2 at 0.7132 0.6966 0.9568; neighbours 1 W at 1.84 Å, 2 Pr at 2.45 Å
O ×2 at 0.2863 0.8038 0.0433; neighbours 1 W at 1.84 Å, 2 Pr at 2.46 Å
O ×2 at 0.7421 0.4993 0.7374; neighbours 1 W at 1.76 Å, 1 Pr at 2.40 Å
O ×2 at 0.2559 0.0009 0.2623; neighbours 1 W at 1.76 Å, 1 Pr at 2.40 Å
O ×2 at 0.7891 0.9125 0.9269; neighbours 1 W at 1.75 Å, 1 Pr at 2.46 Å
O ×2 at 0.2092 0.5879 0.0723; neighbours 1 W at 1.75 Å, 1 Pr at 2.46 Å
Volume 107.5 Å³ per formula unit, formation energy -18.66 eV per formula unit

### PrW2O8
Space group P-1 (No. 2), 22 atoms in the conventional cell
Cell: a = 7.047 Å, b = 7.209 Å, c = 7.268 Å, α = 114.19 °, β = 115.96 °, γ = 92.78 °
Pr ×2 at 0.8356 0.7093 0.5527; neighbours 8 O at 2.19–2.46 Å
W ×2 at 0.3663 0.9054 0.7118; neighbours 6 O at 1.74–2.26 Å
W ×2 at 0.2663 0.3034 0.0303; neighbours 6 O at 1.77–2.20 Å
O ×2 at 0.1269 0.9823 0.7925; neighbours 2 W at 2.05–2.08 Å, 1 Pr at 2.19 Å
O ×2 at 0.1742 0.6391 0.5552; neighbours 1 W at 1.85 Å, 2 Pr at 2.29–2.46 Å
O ×2 at 0.6173 0.8311 0.7302; neighbours 2 W at 1.84–2.20 Å, 1 Pr at 2.40 Å
O ×2 at 0.2874 0.9982 0.5100; neighbours 1 W at 1.74 Å, 1 Pr at 2.45 Å
O ×2 at 0.0584 0.3144 0.1092; neighbours 1 W at 1.79 Å, 1 Pr at 2.32 Å
O ×2 at 0.4779 0.5402 0.2727; neighbours 1 W at 1.80 Å, 1 Pr at 2.27 Å
O ×2 at 0.5115 0.1743 0.9938; neighbours 3 W at 1.93–2.26 Å
O ×2 at 0.8219 0.6445 0.2070; neighbours 1 W at 1.77 Å, 1 Pr at 2.32 Å
Volume 145.5 Å³ per formula unit, formation energy -27.12 eV per formula unit